Relaxed crystal structures (computed, machine-learned potential, ±0.03 eV per atom)

NBr
Space group Cm (No. 8), 4 atoms in the conventional cell
Cell: a = 4.823 Å, b = 6.299 Å, c = 3.975 Å, β = 114.05 °
Br ×2 at 0.9328 0.0000 0.9324
N ×2 at 0.5669 0.0000 0.5676
Volume 55.1 Å³ per formula unit, formation energy 3.71 eV per formula unit

N3Br
Space group I4_1cd (No. 110), 64 atoms in the conventional cell
Cell: a = 12.996 Å, c = 7.049 Å
Br ×16 at 0.8908 0.3762 0.8122
N ×16 at 0.3055 0.9807 0.4181
N ×16 at 0.3326 0.0665 0.3571
N ×16 at 0.3500 0.1484 0.3139
Volume 74.4 Å³ per formula unit, formation energy 3.80 eV per formula unit

N4Br
Space group P2_1/c (No. 14), 20 atoms in the conventional cell
Cell: a = 6.632 Å, b = 6.538 Å, c = 7.131 Å, β = 115.08 °
Br ×4 at 0.5536 0.0772 0.7692
N ×4 at 0.0744 0.7480 0.2443
N ×4 at 0.9681 0.9172 0.2723
N ×4 at 0.9584 0.5824 0.2689
N ×4 at 0.2404 0.7167 0.1964
Volume 70.0 Å³ per formula unit, formation energy 6.54 eV per formula unit

* * *

Relaxed crystal structures (±0.03 eV/atom)

Na4N3Br
Space group P2_1/c (No. 14), 32 atoms in the conventional cell
Cell: a = 8.979 Å, b = 6.066 Å, c = 14.245 Å, β = 129.01 °
Na ×4; neighbours 5 N at 2.49–2.67 Å, 1 Br at 2.97 Å
Na ×4; neighbours 3 N at 2.44–2.54 Å, 3 Br at 2.77–3.10 Å
Na ×4; neighbours 5 N at 2.53–2.62 Å, 1 Br at 2.85 Å
Na ×4; neighbours 4 N at 2.47–2.72 Å, 1 Br at 2.77 Å
Br ×4; neighbours 6 Na at 2.77–3.10 Å
N ×4; neighbours 6 Na at 2.44–2.55 Å
N ×4; neighbours 6 Na at 2.53–2.72 Å
N ×4; neighbours 5 Na at 2.48–2.58 Å
Volume 150.7 Å³ per formula unit, formation energy 0.658 eV/atom

---

Na2Pr4NBr9O
Space group P2_1 (No. 4), 34 atoms in the conventional cell
Cell: a = 8.470 Å, b = 11.618 Å, c = 9.627 Å, β = 106.26 °
Na ×2; neighbours 6 Br at 2.89–3.08 Å
Na ×2; neighbours 6 Br at 2.88–3.11 Å
Pr ×2; neighbours 1 N at 2.31 Å, 1 O at 2.37 Å, 6 Br at 2.99–3.18 Å
Pr ×2; neighbours 1 N at 2.30 Å, 1 O at 2.36 Å, 6 Br at 2.95–3.25 Å
Pr ×2; neighbours 1 N at 2.29 Å, 1 O at 2.40 Å, 7 Br at 3.01–3.42 Å
Pr ×2; neighbours 1 O at 2.33 Å, 1 N at 2.35 Å, 7 Br at 3.04–3.41 Å
Br ×2; neighbours 2 Na at 2.98–3.02 Å, 4 Pr at 3.18–3.42 Å
Br ×2; neighbours 2 Na at 2.97–3.02 Å, 4 Pr at 3.17–3.41 Å
Br ×2; neighbours 2 Na at 2.91 Å, 2 Pr at 3.03–3.05 Å
Br ×2; neighbours 3 Pr at 2.95–3.13 Å
Br ×2; neighbours 3 Pr at 3.02–3.30 Å, 1 Na at 3.04 Å
Br ×2; neighbours 3 Pr at 3.01–3.30 Å, 1 Na at 3.02 Å
Br ×2; neighbours 3 Pr at 2.99–3.14 Å
Br ×2; neighbours 2 Na at 2.89–3.11 Å, 2 Pr at 3.04–3.08 Å
Br ×2; neighbours 2 Na at 2.88–3.08 Å, 2 Pr at 3.04 Å
N ×2; neighbours 4 Pr at 2.29–2.35 Å
O ×2; neighbours 4 Pr at 2.33–2.40 Å
Volume 454.7 Å³ per formula unit, formation energy -2.272 eV/atom

---

Nb3N2Br7O5
Space group P-1 (No. 2), 34 atoms in the conventional cell
Cell: a = 8.664 Å, b = 10.116 Å, c = 11.086 Å, α = 72.27 °, β = 89.95 °, γ = 64.79 °
Nb ×2; neighbours 3 O at 1.78–1.94 Å, 3 Br at 2.40–3.18 Å
Nb ×2; neighbours 3 O at 1.78–1.94 Å, 3 Br at 2.40–3.17 Å
Nb ×2; neighbours 4 O at 1.86–2.12 Å, 2 Br at 2.51 Å
Br ×2; neighbours 1 N at 1.80 Å, 1 Nb at 3.18 Å
Br ×2; neighbours 1 N at 1.80 Å, 1 Nb at 3.17 Å
Br ×2; neighbours 1 Nb at 2.40 Å
Br ×2; neighbours 1 Nb at 2.40 Å
Br ×2; neighbours 1 Nb at 2.51 Å
Br ×2; neighbours 1 Nb at 2.51 Å
Br ×2; neighbours 2 Nb at 2.73 Å
N ×2; neighbours 1 Br at 1.80 Å
N ×2; neighbours 1 Br at 1.80 Å
O ×2; neighbours 2 Nb at 1.78–2.12 Å
O ×2; neighbours 2 Nb at 1.78–2.12 Å
O ×2; neighbours 2 Nb at 1.86–1.94 Å
O ×2; neighbours 2 Nb at 1.86–1.94 Å
O ×1; neighbours 2 Nb at 1.90 Å
O ×1; neighbours 2 Nb at 1.90 Å
Volume 413.9 Å³ per formula unit, formation energy -1.007 eV/atom

---

Nd10Si10N17BrO9
Space group P1 (No. 1), 94 atoms in the conventional cell
Cell: a = 10.421 Å, b = 11.084 Å, c = 11.521 Å, α = 90.09 °, β = 90.14 °, γ = 90.06 °
Nd: neighbours 3 to 6 N at 2.28–3.28 Å, 2 to 4 O at 2.35–2.83 Å, 0 to 1 Br at 3.18–4.01 Å
Si: neighbours 0 to 2 O at 1.65–1.70 Å, 2 to 4 N at 1.68–1.76 Å
Br: neighbours 5 Nd at 3.18–4.01 Å
N: neighbours 1 to 2 Si at 1.68–1.76 Å, 2 to 4 Nd at 2.28–3.28 Å
O: neighbours 1 Si at 1.65–1.70 Å, 3 to 4 Nd at 2.35–2.83 Å
Volume 665.4 Å³ per formula unit, formation energy -2.200 eV/atom